## Relaxed crystal structures (calculated, machine-learned potential, ±0.05 eV per atom)

### Hf3Mn4Si6
Space group P4_2/mbc (No. 135), 104 atoms in the conventional cell
Cell: a = 16.954 Å, c = 5.038 Å
Hf ×8; neighbours 7 Si at 2.60–2.83 Å, 7 Mn at 2.93–3.22 Å, 3 Hf at 3.17–3.56 Å
Hf ×8; neighbours 7 Si at 2.71–2.83 Å, 4 Mn at 3.03–3.21 Å, 6 Hf at 3.18–3.58 Å
Hf ×8; neighbours 7 Si at 2.70–2.81 Å, 5 Mn at 3.01–3.22 Å, 5 Hf at 3.17–3.58 Å
Mn ×8; neighbours 6 Si at 2.39–2.49 Å, 4 Mn at 2.52–3.12 Å, 4 Hf at 3.21 Å
Mn ×16; neighbours 6 Si at 2.40–2.46 Å, 2 Mn at 2.52 Å, 4 Hf at 2.93–3.03 Å
Mn ×8; neighbours 7 Si at 2.36–2.87 Å, 4 Hf at 3.00–3.22 Å, 4 Mn at 3.06–3.12 Å
Si ×8; neighbours 1 Si at 2.34 Å, 6 Mn at 2.36–2.87 Å, 1 Hf at 2.60 Å
Si ×8; neighbours 1 Si at 2.34 Å, 4 Mn at 2.46 Å, 1 Hf at 2.70 Å
Si ×8; neighbours 4 Mn at 2.41–2.43 Å, 4 Hf at 2.67–2.81 Å
Si ×8; neighbours 5 Mn at 2.40–2.49 Å, 4 Hf at 2.79–2.83 Å
Si ×8; neighbours 2 Si at 2.52 Å, 2 Mn at 2.52 Å, 6 Hf at 2.74–2.79 Å
Si ×8; neighbours 4 Mn at 2.43–2.49 Å, 5 Hf at 2.71–2.83 Å
Volume 181.0 Å³ per formula unit, formation energy -8.25 eV per formula unit

### HfMnSi2
Space group Pbam (No. 55), 48 atoms in the conventional cell
Cell: a = 8.952 Å, b = 9.746 Å, c = 7.830 Å
Hf ×8; neighbours 8 Si at 2.69–2.86 Å, 4 Mn at 2.96–3.00 Å, 5 Hf at 3.24–3.97 Å
Hf ×4; neighbours 7 Si at 2.70–2.80 Å, 6 Mn at 2.99–3.07 Å, 4 Hf at 3.26–3.29 Å
Mn ×8; neighbours 6 Si at 2.33–2.48 Å, 1 Mn at 2.59 Å, 5 Hf at 2.96–3.07 Å
Mn ×4; neighbours 6 Si at 2.45–2.47 Å, 2 Mn at 2.59 Å, 4 Hf at 2.96–2.99 Å
Si ×8; neighbours 1 Si at 2.34 Å, 3 Mn at 2.45–2.48 Å, 3 Hf at 2.74–2.78 Å
Si ×4; neighbours 2 Mn at 2.35 Å, 1 Si at 2.41 Å, 6 Hf at 2.70–2.80 Å
Si ×4; neighbours 2 Mn at 2.33 Å, 1 Si at 2.51 Å, 4 Hf at 2.85 Å
Si ×4; neighbours 4 Mn at 2.45 Å, 5 Hf at 2.69–2.80 Å
Si ×4; neighbours 4 Mn at 2.45–2.47 Å, 2 Hf at 2.80 Å
Volume 56.9 Å³ per formula unit, formation energy -2.64 eV per formula unit

### HfMnSi
Space group Pnma (No. 62), 12 atoms in the conventional cell
Cell: a = 6.489 Å, b = 3.676 Å, c = 7.603 Å
Hf ×4; neighbours 5 Si at 2.70–2.78 Å, 6 Mn at 2.93–3.12 Å, 6 Hf at 3.28–3.68 Å
Mn ×4; neighbours 4 Si at 2.40–2.52 Å, 4 Mn at 2.75–3.68 Å, 6 Hf at 2.93–3.12 Å
Si ×4; neighbours 4 Mn at 2.40–2.52 Å, 5 Hf at 2.70–2.78 Å
Volume 45.3 Å³ per formula unit, formation energy -2.20 eV per formula unit

### HfMn6Sn6
Space group P6/mmm (No. 191), 13 atoms in the conventional cell
Cell: a = 5.385 Å, c = 8.924 Å
Hf ×1; neighbours 8 Sn at 2.93–3.11 Å, 12 Mn at 3.48 Å
Mn ×6; neighbours 4 Mn at 2.69 Å, 6 Sn at 2.70–2.79 Å, 2 Hf at 3.48 Å
Sn ×2; neighbours 6 Mn at 2.70 Å, 3 Sn at 3.11 Å, 3 Hf at 3.11 Å
Sn ×2; neighbours 6 Mn at 2.74 Å, 9 Sn at 3.11–3.47 Å
Sn ×2; neighbours 6 Mn at 2.79 Å, 1 Hf at 2.93 Å, 7 Sn at 3.07–3.47 Å
Volume 224.1 Å³ per formula unit, formation energy -2.18 eV per formula unit

### HfTaMn2
Space group Fm-3m (No. 225), 16 atoms in the conventional cell
Cell: a = 6.208 Å
Hf ×4; neighbours 8 Mn at 2.69 Å, 6 Ta at 3.10 Å
Ta ×4; neighbours 8 Mn at 2.69 Å, 6 Hf at 3.10 Å
Mn ×8; neighbours 4 Ta at 2.69 Å, 4 Hf at 2.69 Å, 6 Mn at 3.10 Å
Volume 59.8 Å³ per formula unit, formation energy -0.67 eV per formula unit

### Hf2MnTc
Space group P4/mmm (No. 123), 4 atoms in the conventional cell
Cell: a = 4.553 Å, c = 3.238 Å
Hf ×2; neighbours 4 Mn at 2.79 Å, 4 Tc at 2.79 Å, 6 Hf at 3.22–3.24 Å
Mn ×1; neighbours 8 Hf at 2.79 Å, 4 Tc at 3.22 Å, 2 Mn at 3.24 Å
Tc ×1; neighbours 8 Hf at 2.79 Å, 4 Mn at 3.22 Å, 2 Tc at 3.24 Å
Volume 67.1 Å³ per formula unit, formation energy -1.24 eV per formula unit